Crystal structures (calculated, machine-learned potential, ±1.5 kcal/mol per atom)

K3UH5C5O12
Space group P-1 (No. 2), 52 atoms in the conventional cell
Cell: a = 8.248 Å, b = 9.659 Å, c = 9.706 Å, α = 99.73 °, β = 113.38 °, γ = 94.88 °
K ×2; neighbours 7 O at 2.58–3.29 Å, 3 H at 2.72–2.88 Å
K ×2; neighbours 9 O at 2.65–3.07 Å
K ×2; neighbours 4 H at 2.69–2.87 Å, 6 O at 2.77–3.15 Å
U ×2; neighbours 7 O at 1.79–2.40 Å
H ×2; neighbours 1 H at 0.74 Å, 2 K at 2.69–2.72 Å
H ×2; neighbours 1 K at 2.88 Å
H ×2; neighbours 1 H at 0.74 Å, 1 K at 2.79 Å
H ×2; neighbours 1 K at 2.86 Å
H ×2; neighbours 2 K at 2.83–2.87 Å
C ×2; neighbours 2 O at 1.23–1.28 Å, 1 C at 1.56 Å
C ×2; neighbours 2 O at 1.23–1.28 Å, 1 C at 1.55 Å
C ×2; neighbours 2 O at 1.22–1.28 Å, 1 C at 1.56 Å
C ×2; neighbours 2 O at 1.23–1.27 Å, 1 C at 1.54 Å
C ×2; neighbours 2 O at 1.23–1.28 Å, 1 C at 1.54 Å
O ×2; neighbours 1 C at 1.23 Å, 3 K at 2.58–3.03 Å
O ×2; neighbours 1 C at 1.28 Å, 1 U at 2.33 Å, 2 K at 2.81–3.15 Å
O ×2; neighbours 1 C at 1.23 Å, 3 K at 2.78–2.94 Å
O ×2; neighbours 1 C at 1.23 Å, 2 K at 2.77–2.93 Å
O ×2; neighbours 1 C at 1.28 Å, 1 U at 2.40 Å, 2 K at 3.01–3.07 Å
O ×2; neighbours 1 C at 1.28 Å, 1 U at 2.39 Å, 1 K at 2.90 Å
O ×2; neighbours 1 U at 1.79 Å, 1 K at 2.84 Å
O ×2; neighbours 1 U at 1.80 Å, 2 K at 2.77–3.29 Å
O ×2; neighbours 1 C at 1.23 Å, 3 K at 2.63–2.84 Å
O ×2; neighbours 1 C at 1.22 Å, 1 K at 2.65 Å
O ×2; neighbours 1 C at 1.28 Å, 1 U at 2.34 Å, 1 K at 2.78 Å
O ×2; neighbours 1 C at 1.27 Å, 1 U at 2.38 Å, 1 K at 2.64 Å
Volume 344.8 Å³ per formula unit, formation energy -939 kcal/mol

K3VH6C4O13
Space group P-1 (No. 2), 54 atoms in the conventional cell
Cell: a = 7.614 Å, b = 7.687 Å, c = 11.488 Å, α = 91.56 °, β = 94.06 °, γ = 108.75 °
K ×2; neighbours 10 O at 2.68–3.34 Å
K ×2; neighbours 9 O at 2.70–3.01 Å
K ×2; neighbours 9 O at 2.68–3.52 Å
V ×2; neighbours 6 O at 1.63–2.24 Å
H ×2; neighbours 1 O at 0.97 Å
H ×2; neighbours 1 O at 0.97 Å
H ×2; neighbours 1 O at 0.97 Å
H ×2; neighbours 1 O at 0.97 Å
H ×2; neighbours 1 O at 0.97 Å
H ×2; neighbours 1 O at 0.97 Å
C ×2; neighbours 2 O at 1.22–1.29 Å, 1 C at 1.55 Å
C ×2; neighbours 2 O at 1.24–1.27 Å, 1 C at 1.55 Å
C ×2; neighbours 2 O at 1.23–1.29 Å, 1 C at 1.55 Å
C ×2; neighbours 2 O at 1.23–1.27 Å, 1 C at 1.55 Å
O ×2; neighbours 1 V at 1.63 Å, 4 K at 2.70–3.17 Å
O ×2; neighbours 1 V at 1.64 Å, 3 K at 2.90–3.52 Å
O ×2; neighbours 1 C at 1.29 Å, 1 V at 1.99 Å, 2 K at 2.86–2.93 Å
O ×2; neighbours 1 C at 1.27 Å, 1 V at 2.24 Å
O ×2; neighbours 1 C at 1.22 Å, 2 K at 2.68–2.70 Å
O ×2; neighbours 1 C at 1.24 Å, 1 K at 2.81 Å
O ×2; neighbours 1 C at 1.29 Å, 1 V at 2.01 Å, 1 K at 3.11 Å
O ×2; neighbours 1 C at 1.27 Å, 1 V at 2.13 Å, 2 K at 2.72–3.28 Å
O ×2; neighbours 1 C at 1.23 Å, 3 K at 2.81–2.85 Å
O ×2; neighbours 1 C at 1.23 Å, 3 K at 2.68–3.34 Å
O ×2; neighbours 2 H at 0.97 Å, 3 K at 2.80–2.84 Å
O ×2; neighbours 2 H at 0.97 Å, 2 K at 2.76–2.93 Å
O ×2; neighbours 2 H at 0.97 Å, 2 K at 2.79–2.82 Å
Volume 317.1 Å³ per formula unit, formation energy -984 kcal/mol

K5YH8C8O16
Space group C2/c (No. 15), 152 atoms in the conventional cell
Cell: a = 11.765 Å, b = 11.799 Å, c = 14.387 Å, β = 109.06 °
K ×4; neighbours 10 O at 2.70–3.51 Å
K ×8; neighbours 9 O at 2.76–3.42 Å
K ×8; neighbours 10 O at 2.67–3.31 Å
Y ×4; neighbours 8 O at 2.35–2.40 Å
H ×8; neighbours 1 C at 1.10 Å
H ×8; neighbours 1 C at 1.10 Å
H ×8; neighbours 1 C at 1.10 Å
H ×8; neighbours 1 C at 1.10 Å
C ×8; neighbours 1 H at 1.10 Å, 2 O at 1.25–1.27 Å
C ×8; neighbours 1 H at 1.10 Å, 2 O at 1.24–1.27 Å
C ×8; neighbours 1 H at 1.10 Å, 2 O at 1.24–1.27 Å
C ×8; neighbours 1 H at 1.10 Å, 2 O at 1.24–1.27 Å
O ×8; neighbours 1 C at 1.27 Å, 1 Y at 2.35 Å, 2 K at 2.76–2.81 Å
O ×8; neighbours 1 C at 1.25 Å, 4 K at 2.70–3.06 Å
O ×8; neighbours 1 C at 1.27 Å, 1 Y at 2.38 Å, 2 K at 2.79–2.88 Å
O ×8; neighbours 1 C at 1.24 Å, 4 K at 2.80–3.51 Å
O ×8; neighbours 1 C at 1.27 Å, 1 Y at 2.40 Å, 2 K at 2.78–2.82 Å
O ×8; neighbours 1 C at 1.27 Å, 1 Y at 2.35 Å, 2 K at 2.72–2.99 Å
O ×8; neighbours 1 C at 1.24 Å, 4 K at 2.67–3.42 Å
O ×8; neighbours 1 C at 1.24 Å, 4 K at 2.68–3.32 Å
Volume 471.9 Å³ per formula unit, formation energy -1322 kcal/mol

KYH14C12O18
Space group C2/c (No. 15), 368 atoms in the conventional cell
Cell: a = 8.323 Å, b = 37.448 Å, c = 11.466 Å, β = 90.52 °
K ×4; neighbours 8 O at 2.65–2.88 Å
K ×4; neighbours 8 O at 2.67–3.02 Å
Y ×4; neighbours 8 O at 2.31–2.42 Å
Y ×4; neighbours 8 O at 2.32–2.40 Å
H ×8; neighbours 1 O at 1.03 Å
H ×8; neighbours 1 O at 1.03 Å
H ×8; neighbours 1 O at 0.99 Å
H ×8; neighbours 1 O at 0.97 Å
H ×8; neighbours 1 O at 0.99 Å
H ×8; neighbours 1 O at 0.98 Å
H ×8; neighbours 1 O at 0.97 Å
H ×8; neighbours 1 O at 0.99 Å
H ×8; neighbours 1 O at 0.98 Å
H ×8; neighbours 1 O at 0.97 Å
H ×8; neighbours 1 O at 0.98 Å
H ×8; neighbours 1 O at 0.98 Å
H ×8; neighbours 1 O at 0.97 Å
H ×8; neighbours 1 O at 0.98 Å
C ×8; neighbours 1 O at 1.27 Å, 2 C at 1.45 Å
C ×8; neighbours 1 O at 1.24 Å, 2 C at 1.46–1.48 Å
C ×8; neighbours 1 O at 1.25 Å, 2 C at 1.47–1.48 Å
C ×8; neighbours 1 O at 1.25 Å, 2 C at 1.45–1.47 Å
C ×8; neighbours 1 O at 1.30 Å, 2 C at 1.43 Å
C ×8; neighbours 1 O at 1.24 Å, 2 C at 1.44–1.49 Å
C ×8; neighbours 1 O at 1.23 Å, 2 C at 1.48 Å
C ×8; neighbours 1 O at 1.25 Å, 2 C at 1.43–1.48 Å
C ×8; neighbours 1 O at 1.23 Å, 2 C at 1.48 Å
C ×8; neighbours 1 O at 1.24 Å, 2 C at 1.44–1.49 Å
C ×8; neighbours 1 O at 1.30 Å, 2 C at 1.43 Å
C ×8; neighbours 1 O at 1.25 Å, 2 C at 1.43–1.48 Å
O ×8; neighbours 1 C at 1.27 Å, 1 Y at 2.31 Å
O ×8; neighbours 1 C at 1.24 Å
O ×8; neighbours 1 C at 1.25 Å
O ×8; neighbours 1 C at 1.25 Å, 1 Y at 2.33 Å
O ×8; neighbours 1 H at 1.03 Å, 1 C at 1.30 Å, 1 K at 2.84 Å
O ×8; neighbours 1 C at 1.24 Å, 1 K at 2.67 Å
O ×8; neighbours 1 C at 1.23 Å
O ×8; neighbours 1 C at 1.25 Å, 1 K at 2.75 Å
O ×8; neighbours 1 C at 1.23 Å, 1 K at 2.65 Å
O ×8; neighbours 1 C at 1.24 Å
O ×8; neighbours 1 H at 1.03 Å, 1 C at 1.30 Å, 1 K at 2.79 Å
O ×8; neighbours 1 C at 1.25 Å, 1 K at 2.78 Å
O ×8; neighbours 2 H at 0.97 Å, 1 Y at 2.42 Å, 1 K at 2.88 Å
O ×8; neighbours 2 H at 0.98 Å, 1 Y at 2.33 Å
O ×8; neighbours 2 H at 0.97 Å, 1 Y at 2.36 Å
O ×8; neighbours 2 H at 0.97 Å, 1 Y at 2.40 Å, 1 K at 3.02 Å
O ×8; neighbours 2 H at 0.98 Å, 1 Y at 2.32 Å
O ×8; neighbours 2 H at 0.97 Å, 1 Y at 2.37 Å
Volume 446.7 Å³ per formula unit, formation energy -1131 kcal/mol